## Crystal structures (computed, machine-learned potential, ±0.05 eV per atom)

Hg3Si
Space group I4/mmm (No. 139), 8 atoms in the conventional cell
Cell: a = 4.145 Å, c = 9.827 Å
Si ×2 at 0.5000 0.5000 0.5000
Hg ×4 at 0.5000 0.0000 0.7500
Hg ×2 at 0.0000 0.0000 0.5000
Volume 84.4 Å³ per formula unit, formation energy 1.47 eV per formula unit
Same arrangement of atoms: Pb3Te

HgSi2Te
Space group Fm-3m (No. 225), 16 atoms in the conventional cell
Cell: a = 6.947 Å
Si ×8 at 0.7500 0.7500 0.7500
Hg ×4 at 0.5000 0.5000 0.0000
Te ×4 at 0.5000 0.5000 0.5000
Volume 83.8 Å³ per formula unit, formation energy 2.72 eV per formula unit

Sm11Hg45
Space group F-43m (No. 216), 448 atoms in the conventional cell
Cell: a = 21.645 Å
Sm ×4 at 0.5000 0.0000 0.5000
Sm ×48 at 0.9848 0.3252 0.6748
Sm ×4 at 0.7500 0.2500 0.7500
Sm ×16 at 0.5935 0.0935 0.9065
Sm ×16 at 0.8392 0.8392 0.6608
Hg ×16 at 0.9158 0.4158 0.5842
Hg ×16 at 0.5883 0.5883 0.9117
Hg ×24 at 0.5000 0.0000 0.6540
Hg ×48 at 0.6093 0.2040 0.7960
Hg ×16 at 0.8361 0.3361 0.6639
Hg ×48 at 0.7403 0.0632 0.9368
Hg ×4 at 0.0000 0.0000 0.5000
Hg ×48 at 0.8581 0.9546 0.5454
Hg ×48 at 0.9874 0.8265 0.6735
Hg ×4 at 0.7500 0.7500 0.7500
Hg ×16 at 0.6728 0.6728 0.8272
Hg ×24 at 0.7500 0.7500 0.9112
Hg ×48 at 0.7338 0.0856 0.4144
Volume 1267.5 Å³ per formula unit, formation energy -24.99 eV per formula unit
Same arrangement of atoms: Nd11Hg45, Ho11Cd45, Y11Cd45, Nd11Cd45

Sm3Hg
Space group I4/mmm (No. 139), 8 atoms in the conventional cell
Cell: a = 4.708 Å, c = 9.882 Å
Sm ×4 at 0.0000 0.5000 0.2500
Sm ×2 at 0.5000 0.5000 0.0000
Hg ×2 at 0.5000 0.5000 0.5000
Volume 109.5 Å³ per formula unit, formation energy -1.04 eV per formula unit
Same arrangement of atoms: La3Zn, U3Hg, Np3Cd, TbCe3